## Crystal structures (calculated, from a machine-learned potential, ±0.04 eV per atom)

KUN3O11
Space group Pbca (No. 61), 128 atoms in the conventional cell
Cell: a = 9.287 Å, b = 12.116 Å, c = 15.719 Å
K ×8 at 0.2451 0.2004 0.3797; neighbours 14 O at 2.79–3.49 Å
U ×8 at 0.7355 0.4869 0.3686; neighbours 8 O at 1.77–2.49 Å
N ×8 at 0.0457 0.4568 0.3814; neighbours 3 O at 1.21–1.28 Å
N ×8 at 0.5640 0.3047 0.3047; neighbours 3 O at 1.21–1.28 Å
N ×8 at 0.5924 0.6706 0.4526; neighbours 3 O at 1.21–1.28 Å
O ×8 at 0.7268 0.4169 0.4670; neighbours 1 U at 1.77 Å, 1 K at 2.80 Å
O ×8 at 0.7429 0.5562 0.2694; neighbours 1 U at 1.77 Å, 1 K at 2.93 Å
O ×8 at 0.9844 0.5452 0.4060; neighbours 1 N at 1.27 Å, 1 U at 2.49 Å, 1 K at 3.16 Å
O ×8 at 0.9626 0.3860 0.3468; neighbours 1 N at 1.28 Å, 1 U at 2.46 Å, 1 K at 3.49 Å
O ×8 at 0.6988 0.3133 0.2902; neighbours 1 N at 1.28 Å, 1 U at 2.46 Å, 1 K at 3.03 Å
O ×8 at 0.5068 0.3874 0.3414; neighbours 1 N at 1.27 Å, 1 U at 2.48 Å, 1 K at 3.38 Å
O ×8 at 0.5253 0.6015 0.4058; neighbours 1 N at 1.28 Å, 1 U at 2.47 Å, 1 K at 2.81 Å
O ×8 at 0.7284 0.6596 0.4539; neighbours 1 N at 1.27 Å, 1 U at 2.49 Å, 1 K at 3.13 Å
O ×8 at 0.1732 0.4410 0.3895; neighbours 1 N at 1.21 Å, 2 K at 3.00–3.24 Å
O ×8 at 0.4963 0.2239 0.2846; neighbours 1 N at 1.21 Å, 2 K at 2.79–3.48 Å
O ×8 at 0.5303 0.7408 0.4930; neighbours 1 N at 1.21 Å, 2 K at 2.98–3.15 Å
Volume 221.1 Å³ per formula unit, formation energy -20.23 eV per formula unit

SiO2
Space group P4_2/mnm (No. 136), 6 atoms in the conventional cell
Cell: a = 4.162 Å, c = 2.659 Å
Si ×2 at 0.5000 0.5000 0.5000; neighbours 6 O at 1.75–1.80 Å, 2 Si at 2.66 Å
O ×4 at 0.6941 0.6941 0.0000; neighbours 3 Si at 1.75–1.80 Å
Volume 23.0 Å³ per formula unit, formation energy -9.20 eV per formula unit